## Relaxed crystal structures (computed, machine-learned potential, ±5 kJ/mol per atom)

### Ti3N4
Space group Pnma (No. 62), 28 atoms in the conventional cell
Cell: a = 9.261 Å, b = 2.992 Å, c = 9.959 Å
Ti ×4 at 0.4314 0.2500 0.1246; neighbours 6 N at 1.94–2.22 Å
Ti ×4 at 0.3895 0.2500 0.5913; neighbours 7 N at 1.95–2.54 Å, 1 Ti at 2.82 Å
Ti ×4 at 0.2775 0.2500 0.8542; neighbours 6 N at 1.96–2.14 Å, 1 Ti at 2.82 Å
N ×4 at 0.2387 0.2500 0.2134; neighbours 5 Ti at 1.99–2.26 Å
N ×4 at 0.1413 0.2500 0.4837; neighbours 6 Ti at 2.11–2.54 Å
N ×4 at 0.9915 0.2500 0.7261; neighbours 4 Ti at 1.94–2.14 Å
N ×4 at 0.6037 0.2500 0.5342; neighbours 4 Ti at 1.95–2.06 Å
Volume 69.0 Å³ per formula unit, formation energy -923 kJ/mol

### Mg2Si3
Space group P1 (No. 1), 20 atoms in the conventional cell
Cell: a = 4.651 Å, b = 5.644 Å, c = 14.758 Å, α = 82.39 °, β = 83.43 °, γ = 72.83 °
Mg ×1 at 0.8623 0.5439 0.7579; neighbours 5 Si at 2.65–3.01 Å, 5 Mg at 3.07–3.39 Å
Mg ×1 at 0.7090 0.8453 0.2690; neighbours 6 Si at 2.69–3.06 Å, 4 Mg at 3.06–3.27 Å
Mg ×1 at 0.0141 0.2119 0.9384; neighbours 6 Si at 2.65–2.99 Å, 4 Mg at 3.07–3.48 Å
Mg ×1 at 0.0213 0.6287 0.0512; neighbours 7 Si at 2.81–3.15 Å, 3 Mg at 3.07–3.48 Å
Mg ×1 at 0.0677 0.2627 0.2420; neighbours 6 Si at 2.71–3.05 Å, 5 Mg at 3.20–3.27 Å
Mg ×1 at 0.1738 0.9588 0.7407; neighbours 7 Si at 2.70–3.14 Å, 5 Mg at 3.07–3.38 Å
Mg ×1 at 0.9992 0.9340 0.4328; neighbours 6 Si at 2.64–3.05 Å, 3 Mg at 3.06–3.20 Å
Mg ×1 at 0.0763 0.3138 0.5520; neighbours 7 Si at 2.76–3.13 Å, 3 Mg at 3.07–3.39 Å
Si ×1 at 0.3513 0.9764 0.0871; neighbours 4 Si at 2.41–2.65 Å, 3 Mg at 2.80–2.95 Å
Si ×1 at 0.5424 0.8155 0.9375; neighbours 3 Si at 2.41–2.47 Å, 3 Mg at 2.79–3.15 Å
Si ×1 at 0.2955 0.5681 0.8712; neighbours 2 Si at 2.41 Å, 5 Mg at 2.70–2.93 Å
Si ×1 at 0.7562 0.1584 0.1090; neighbours 3 Si at 2.41–2.65 Å, 4 Mg at 2.68–3.07 Å
Si ×1 at 0.4260 0.1792 0.3928; neighbours 2 Si at 2.42–2.45 Å, 5 Mg at 2.71–2.84 Å
Si ×1 at 0.5500 0.2428 0.6714; neighbours 3 Si at 2.40–2.48 Å, 5 Mg at 2.74–3.09 Å
Si ×1 at 0.3799 0.6686 0.5900; neighbours 4 Si at 2.45–2.60 Å, 3 Mg at 2.85–3.04 Å
Si ×1 at 0.5872 0.5143 0.4417; neighbours 3 Si at 2.44–2.45 Å, 4 Mg at 2.82–3.13 Å
Si ×1 at 0.2702 0.5959 0.3142; neighbours 3 Si at 2.38–2.44 Å, 4 Mg at 2.69–2.78 Å
Si ×1 at 0.7970 0.8570 0.6058; neighbours 3 Si at 2.41–2.60 Å, 4 Mg at 2.64–3.13 Å
Si ×1 at 0.6125 0.1661 0.8328; neighbours 3 Si at 2.40–2.42 Å, 5 Mg at 2.65–3.14 Å
Si ×1 at 0.5081 0.5585 0.1628; neighbours 3 Si at 2.38–2.41 Å, 5 Mg at 2.80–3.05 Å
Volume 91.4 Å³ per formula unit, formation energy 65 kJ/mol

### Na15Mg4Nb8Si9P9O72
Space group P1 (No. 1), 117 atoms in the conventional cell
Cell: a = 8.829 Å, b = 8.832 Å, c = 21.945 Å, α = 90.26 °, β = 90.03 °, γ = 119.94 °
Na: neighbours 5 to 7 O at 2.23–3.05 Å
Mg: neighbours 6 O at 1.94–2.31 Å
Nb: neighbours 6 O at 1.86–2.14 Å
Si: neighbours 4 O at 1.55–1.69 Å
P: neighbours 4 O at 1.48–1.59 Å
O: neighbours 0 to 1 P at 1.48–1.59 Å, 0 to 1 Mg at 1.94–2.31 Å, 0 to 3 Na at 2.23–3.05 Å, 0 to 1 Nb at 1.86–2.14 Å, 0 to 1 Si at 1.55–1.69 Å
Volume 1482.7 Å³ per formula unit, formation energy -31380 kJ/mol

### ScRh3B
Space group Pm-3m (No. 221), 5 atoms in the conventional cell
Cell: a = 4.077 Å
Sc ×1 at 0.5000 0.5000 0.5000; neighbours 12 Rh at 2.88 Å, 6 Sc at 4.08 Å
B ×1 at 0.0000 0.0000 0.0000; neighbours 6 Rh at 2.04 Å
Rh ×3 at 0.5000 0.0000 0.0000; neighbours 2 B at 2.04 Å, 4 Sc at 2.88 Å, 8 Rh at 2.88 Å
Volume 67.8 Å³ per formula unit, formation energy -360 kJ/mol
Same arrangement of atoms: EuRh3B, TmRh3C, LuPd3B

### MgZn2W2O8
Space group P1 (No. 1), 13 atoms in the conventional cell
Cell: a = 5.268 Å, b = 5.432 Å, c = 5.975 Å, α = 94.40 °, β = 93.89 °, γ = 112.06 °
Mg ×1 at 0.3759 0.5747 0.6099; neighbours 5 O at 1.93–2.25 Å
Zn ×1 at 0.8264 0.3384 0.6568; neighbours 4 O at 1.85–2.04 Å
Zn ×1 at 0.1787 0.5692 0.1607; neighbours 5 O at 2.00–2.21 Å
W ×1 at 0.7520 0.0051 0.1717; neighbours 6 O at 1.89–2.24 Å
W ×1 at 0.2385 0.0188 0.8693; neighbours 6 O at 1.80–2.11 Å
O ×1 at 0.9976 0.8290 0.1136; neighbours 2 W at 1.91–2.07 Å, 1 Zn at 2.00 Å
O ×1 at 0.5333 0.2068 0.1201; neighbours 2 W at 1.89–1.99 Å
O ×1 at 0.0137 0.2423 0.9223; neighbours 2 W at 2.01–2.24 Å, 2 Zn at 2.02–2.05 Å
O ×1 at 0.4628 0.7741 0.9163; neighbours 1 Mg at 1.99 Å, 2 W at 2.04–2.11 Å, 1 Zn at 2.21 Å
O ×1 at 0.5318 0.7718 0.3643; neighbours 1 W at 1.89 Å, 1 Mg at 1.93 Å, 1 Zn at 2.03 Å
O ×1 at 0.0092 0.3017 0.3894; neighbours 2 Zn at 1.96–2.07 Å, 1 W at 1.98 Å, 1 Mg at 2.21 Å
O ×1 at 0.4565 0.2678 0.6785; neighbours 1 Zn at 1.85 Å, 1 W at 1.92 Å, 1 Mg at 1.93 Å
O ×1 at 0.0485 0.7393 0.6625; neighbours 1 W at 1.80 Å, 1 Zn at 2.04 Å, 1 Mg at 2.25 Å
Volume 157.1 Å³ per formula unit, formation energy -2528 kJ/mol

### H4SO5
Space group P1 (No. 1), 40 atoms in the conventional cell
Cell: a = 6.719 Å, b = 7.056 Å, c = 7.926 Å, α = 87.74 °, β = 86.27 °, γ = 80.96 °
H ×1 at 0.1516 0.1296 0.5886; neighbours 1 O at 0.99 Å
H ×1 at 0.6071 0.6953 0.9066; neighbours 1 O at 0.99 Å
H ×1 at 0.5322 0.9456 0.4881; neighbours 1 O at 0.99 Å
H ×1 at 0.3893 0.2942 0.0762; neighbours 1 O at 0.99 Å
H ×1 at 0.8825 0.3260 0.0808; neighbours 1 O at 1.01 Å
H ×1 at 0.7741 0.3962 0.2672; neighbours 1 O at 0.99 Å
H ×1 at 0.7563 0.1790 0.1972; neighbours 1 O at 1.01 Å
H ×1 at 0.2238 0.8588 0.2145; neighbours 1 O at 1.00 Å
H ×1 at 0.2394 0.6281 0.2769; neighbours 1 O at 0.99 Å
H ×1 at 0.3489 0.7718 0.3811; neighbours 1 O at 0.99 Å
H ×1 at 0.2230 0.8126 0.8058; neighbours 1 O at 1.00 Å
H ×1 at 0.0941 0.6707 0.9246; neighbours 1 O at 1.03 Å
H ×1 at 0.2175 0.5950 0.7415; neighbours 1 O at 0.99 Å
H ×1 at 0.7642 0.1336 0.7781; neighbours 1 O at 1.00 Å
H ×1 at 0.7330 0.3675 0.7155; neighbours 1 O at 1.01 Å
H ×1 at 0.6641 0.2102 0.5978; neighbours 1 O at 1.00 Å
S ×1 at 0.3174 0.3120 0.4456; neighbours 4 O at 1.44–1.55 Å
S ×1 at 0.7747 0.8489 0.0497; neighbours 4 O at 1.44–1.56 Å
S ×1 at 0.7226 0.6826 0.5542; neighbours 4 O at 1.42–1.60 Å
S ×1 at 0.2040 0.1516 0.9426; neighbours 4 O at 1.44–1.56 Å
O ×1 at 0.1525 0.1802 0.4708; neighbours 1 H at 0.99 Å, 1 S at 1.55 Å
O ×1 at 0.9387 0.6888 0.0714; neighbours 1 S at 1.46 Å
O ×1 at 0.8659 0.8109 0.5553; neighbours 1 S at 1.42 Å
O ×1 at 0.0431 0.3138 0.9267; neighbours 1 S at 1.45 Å
O ×1 at 0.5119 0.1865 0.4584; neighbours 1 S at 1.47 Å
O ×1 at 0.5831 0.7586 0.0173; neighbours 1 H at 0.99 Å, 1 S at 1.56 Å
O ×1 at 0.5108 0.8125 0.5176; neighbours 1 H at 0.99 Å, 1 S at 1.60 Å
O ×1 at 0.4024 0.2356 0.9644; neighbours 1 H at 0.99 Å, 1 S at 1.56 Å
O ×1 at 0.2839 0.4564 0.5715; neighbours 1 S at 1.44 Å
O ×1 at 0.8199 0.9645 0.9016; neighbours 1 S at 1.45 Å
O ×1 at 0.7534 0.5393 0.4267; neighbours 1 S at 1.44 Å
O ×1 at 0.1687 0.0332 0.0906; neighbours 1 S at 1.44 Å
O ×1 at 0.2934 0.3917 0.2744; neighbours 1 S at 1.46 Å
O ×1 at 0.7170 0.9573 0.2005; neighbours 1 S at 1.44 Å
O ×1 at 0.6797 0.5918 0.7207; neighbours 1 S at 1.48 Å
O ×1 at 0.2482 0.0449 0.7873; neighbours 1 S at 1.46 Å
O ×1 at 0.7675 0.3170 0.1678; neighbours 3 H at 0.99–1.01 Å
O ×1 at 0.2341 0.7629 0.3108; neighbours 3 H at 0.99 Å
O ×1 at 0.2153 0.6765 0.8399; neighbours 3 H at 0.99–1.03 Å
O ×1 at 0.7626 0.2297 0.6816; neighbours 3 H at 1.00 Å
Volume 92.5 Å³ per formula unit, formation energy -1206 kJ/mol

### LiFe2B2O6
Space group P1 (No. 1), 44 atoms in the conventional cell
Cell: a = 5.184 Å, b = 8.870 Å, c = 9.954 Å, α = 90.74 °, β = 90.73 °, γ = 90.12 °
Li ×1 at 0.1868 0.8377 0.8456; neighbours 4 O at 1.87–2.04 Å
Li ×1 at 0.3236 0.6703 0.1428; neighbours 4 O at 1.95–2.05 Å
Li ×1 at 0.6551 0.3231 0.3390; neighbours 4 O at 1.85–2.06 Å
Li ×1 at 0.6931 0.3340 0.8271; neighbours 4 O at 1.85–1.98 Å
Fe ×1 at 0.1444 0.1518 0.3668; neighbours 5 O at 1.91–2.18 Å
Fe ×1 at 0.1854 0.5062 0.8681; neighbours 5 O at 1.94–2.16 Å
Fe ×1 at 0.3235 0.0103 0.1204; neighbours 5 O at 1.92–2.06 Å
Fe ×1 at 0.3223 0.3352 0.6171; neighbours 5 O at 1.88–2.10 Å
Fe ×1 at 0.6806 0.6656 0.3681; neighbours 5 O at 1.89–2.02 Å
Fe ×1 at 0.6901 0.0068 0.8756; neighbours 5 O at 1.93–2.12 Å
Fe ×1 at 0.8222 0.8419 0.6236; neighbours 5 O at 1.86–2.09 Å
Fe ×1 at 0.8261 0.4883 0.1115; neighbours 5 O at 1.89–2.34 Å
B ×1 at 0.1799 0.4951 0.3678; neighbours 3 O at 1.36–1.39 Å
B ×1 at 0.1765 0.1715 0.8701; neighbours 3 O at 1.35–1.40 Å
B ×1 at 0.3292 0.0027 0.6288; neighbours 3 O at 1.35–1.38 Å
B ×1 at 0.3234 0.3369 0.1266; neighbours 3 O at 1.35–1.39 Å
B ×1 at 0.6483 0.0026 0.3712; neighbours 3 O at 1.34–1.40 Å
B ×1 at 0.6725 0.6661 0.8711; neighbours 3 O at 1.36–1.39 Å
B ×1 at 0.8314 0.5040 0.6191; neighbours 3 O at 1.35–1.39 Å
B ×1 at 0.8305 0.8339 0.1203; neighbours 3 O at 1.37–1.40 Å
O ×1 at 0.0877 0.4953 0.6562; neighbours 1 B at 1.38 Å, 2 Fe at 1.91–2.16 Å
O ×1 at 0.0930 0.8400 0.1121; neighbours 1 B at 1.37 Å, 1 Fe at 1.92 Å, 1 Li at 1.95 Å
O ×1 at 0.1830 0.2081 0.1558; neighbours 1 B at 1.39 Å, 2 Fe at 1.93–2.18 Å
O ×1 at 0.2392 0.1321 0.5709; neighbours 1 B at 1.37 Å, 2 Fe at 1.90–2.09 Å
O ×1 at 0.1709 0.8844 0.6519; neighbours 1 B at 1.35 Å, 1 Fe at 1.86 Å, 1 Li at 1.98 Å
O ×1 at 0.1997 0.4645 0.0791; neighbours 1 B at 1.39 Å, 2 Fe at 1.98–2.14 Å, 1 Li at 2.03 Å
O ×1 at 0.3287 0.6168 0.3393; neighbours 1 B at 1.36 Å, 1 Fe at 1.89 Å, 1 Li at 2.02 Å
O ×1 at 0.3046 0.0438 0.9162; neighbours 1 B at 1.39 Å, 1 Li at 2.04 Å, 2 Fe at 2.06 Å
O ×1 at 0.2950 0.3646 0.4152; neighbours 1 B at 1.39 Å, 2 Fe at 2.03–2.09 Å, 1 Li at 2.06 Å
O ×1 at 0.3240 0.2916 0.8237; neighbours 1 B at 1.40 Å, 1 Li at 1.95 Å, 2 Fe at 2.08–2.10 Å
O ×1 at 0.4130 0.6794 0.8838; neighbours 1 B at 1.36 Å, 1 Li at 1.87 Å, 1 Fe at 1.94 Å
O ×1 at 0.4034 0.9932 0.3156; neighbours 1 B at 1.38 Å, 2 Fe at 1.99–2.01 Å
O ×1 at 0.5844 0.9951 0.6693; neighbours 1 B at 1.38 Å, 2 Fe at 1.89–2.12 Å
O ×1 at 0.5802 0.3376 0.1497; neighbours 1 B at 1.35 Å, 1 Fe at 1.89 Å, 1 Li at 1.93 Å
O ×1 at 0.7115 0.7049 0.1696; neighbours 1 B at 1.40 Å, 2 Fe at 2.02–2.09 Å, 1 Li at 2.05 Å
O ×1 at 0.7358 0.6378 0.5675; neighbours 1 B at 1.39 Å, 2 Fe at 1.94–2.02 Å
O ×1 at 0.6728 0.3848 0.6369; neighbours 1 B at 1.35 Å, 1 Fe at 1.88 Å, 1 Li at 1.95 Å
O ×1 at 0.6759 0.9493 0.0770; neighbours 1 B at 1.37 Å, 2 Fe at 1.96–2.08 Å
O ×1 at 0.7967 0.5327 0.9027; neighbours 1 B at 1.39 Å, 1 Li at 1.98 Å, 2 Fe at 2.06–2.12 Å
O ×1 at 0.7789 0.1334 0.3777; neighbours 1 B at 1.34 Å, 1 Li at 1.85 Å, 1 Fe at 1.91 Å
O ×1 at 0.7580 0.8710 0.4227; neighbours 1 B at 1.40 Å, 2 Fe at 1.93–2.04 Å
O ×1 at 0.8188 0.7877 0.8276; neighbours 1 B at 1.39 Å, 1 Li at 1.96 Å, 2 Fe at 2.09 Å
O ×1 at 0.9171 0.1786 0.8675; neighbours 1 B at 1.35 Å, 1 Li at 1.85 Å, 1 Fe at 1.93 Å
O ×1 at 0.9157 0.4941 0.3423; neighbours 1 B at 1.39 Å, 2 Fe at 1.97–2.34 Å, 1 Li at 2.03 Å
Volume 114.4 Å³ per formula unit, formation energy -2324 kJ/mol

### MgMo3WTe4Se2S2
Space group P1 (No. 1), 13 atoms in the conventional cell
Cell: a = 3.364 Å, b = 3.364 Å, c = 40.426 Å, α = 87.89 °, β = 87.88 °, γ = 60.00 °
Mg ×1 at 0.1607 0.0814 0.3880; neighbours 1 S at 2.64 Å, 1 Te at 3.14 Å
Te ×1 at 0.1756 0.1119 0.3103; neighbours 3 W at 2.69 Å, 1 Mg at 3.14 Å
Te ×1 at 0.7349 0.6534 0.6976; neighbours 3 Mo at 2.69 Å
Te ×1 at 0.2032 0.1389 0.2179; neighbours 3 W at 2.70 Å
Te ×1 at 0.7625 0.6804 0.6056; neighbours 3 Mo at 2.69 Å
Mo ×1 at 0.2409 0.1681 0.0968; neighbours 6 Se at 2.54 Å
Mo ×1 at 0.8021 0.7138 0.4901; neighbours 6 S at 2.45 Å
Mo ×1 at 0.0820 0.0003 0.6516; neighbours 6 Te at 2.69 Å, 6 Mo at 3.36 Å
W ×1 at 0.5227 0.4587 0.2642; neighbours 6 Te at 2.69 Å, 6 W at 3.36 Å
Se ×1 at 0.5863 0.5132 0.0563; neighbours 3 Mo at 2.54 Å
Se ×1 at 0.5621 0.4895 0.1374; neighbours 3 Mo at 2.54 Å
S ×1 at 0.1464 0.0580 0.4533; neighbours 3 Mo at 2.45 Å, 1 Mg at 2.64 Å
S ×1 at 0.1245 0.0363 0.5269; neighbours 3 Mo at 2.45 Å
Volume 395.8 Å³ per formula unit, formation energy -530 kJ/mol